La3ZFeS7 in P6_3 (No. 173): Z = Al, Ga and In (computed, ±0.7 kcal/mol per atom)

| compound | a (Å) | c (Å) | volume per formula unit (Å³) | formation energy from the elements (kcal/mol) |
| --- | --- | --- | --- | --- |
| La3AlFeS7 | 10.188 | 5.939 | 266.9 | -543 |
| La3GaFeS7 | 10.188 | 5.949 | 267.5 | -516 |
| La3InFeS7 | 10.109 | 6.262 | 277.1 | -500 |

---

LaFe4Z12 in Im-3 (No. 204): Z = P, As and Sb (±5 kJ/mol per atom)

- LaFe4P12: a 7.804 Å, volume per formula unit 237.7 Å³, Z–Fe distance 2.25 Å, formation energy -1006 kJ/mol
- LaFe4As12: a 8.287 Å, volume per formula unit 284.6 Å³, Z–Fe distance 2.35 Å, formation energy -708 kJ/mol
- LaFe4Sb12: a 9.094 Å, volume per formula unit 376.0 Å³, Z–Fe distance 2.54 Å, formation energy -428 kJ/mol

---

Relaxed crystal structures (±3 kJ/mol per atom)

NaLaFeZrO6
Space group F-43m (No. 216), 40 atoms in the conventional cell
Cell: a = 7.788 Å
Na ×4 at 0.0000 0.0000 0.0000; neighbours 12 O at 2.75 Å
La ×4 at 0.5000 0.0000 0.0000; neighbours 12 O at 2.75 Å
Zr ×4 at 0.2500 0.2500 0.2500; neighbours 6 O at 2.04 Å
Fe ×4 at 0.2500 0.2500 0.7500; neighbours 6 O at 1.86 Å
O ×24 at 0.9884 0.2500 0.2500; neighbours 1 Fe at 1.86 Å, 1 Zr at 2.04 Å, 2 La at 2.75 Å, 2 Na at 2.75 Å
Volume 118.1 Å³ per formula unit, formation energy −2614 kJ/mol

Ni3La4FeO12
Space group P-1 (No. 2), 20 atoms in the conventional cell
Cell: a = 5.376 Å, b = 5.455 Å, c = 7.734 Å, α = 90.08 °, β = 91.35 °, γ = 90.01 °
La ×2 at 0.4968 0.0031 0.2462; neighbours 12 O at 2.42–3.04 Å
La ×2 at 0.0034 0.4964 0.7543; neighbours 12 O at 2.41–3.07 Å
Fe ×1 at 0.5000 0.5000 0.5000; neighbours 6 O at 1.94–1.98 Å
Ni ×1 at 0.0000 0.0000 0.5000; neighbours 6 O at 1.90–2.00 Å
Ni ×1 at 0.5000 0.5000 0.0000; neighbours 6 O at 1.96–1.99 Å
Ni ×1 at 0.0000 0.0000 0.0000; neighbours 6 O at 1.89–1.92 Å
O ×2 at 0.2173 0.2728 0.5257; neighbours 1 Ni at 1.90 Å, 1 Fe at 1.98 Å, 4 La at 2.45–3.04 Å
O ×2 at 0.7257 0.7880 0.0265; neighbours 2 Ni at 1.89–1.99 Å, 4 La at 2.42–3.06 Å
O ×2 at 0.2736 0.7839 0.4747; neighbours 1 Ni at 1.90 Å, 1 Fe at 1.98 Å, 4 La at 2.47–3.07 Å
O ×2 at 0.7857 0.2719 0.9723; neighbours 2 Ni at 1.89–1.99 Å, 4 La at 2.41–3.04 Å
O ×2 at 0.9984 0.9429 0.7553; neighbours 2 Ni at 1.92–2.00 Å, 4 La at 2.44–3.02 Å
O ×2 at 0.4985 0.4530 0.2514; neighbours 1 Fe at 1.94 Å, 1 Ni at 1.96 Å, 4 La at 2.45–3.00 Å
Volume 226.8 Å³ per formula unit, formation energy −4965 kJ/mol

ZnNiLaFeO6
Space group Pc (No. 7), 20 atoms in the conventional cell
Cell: a = 5.218 Å, b = 5.403 Å, c = 9.024 Å, β = 124.76 °
La ×2 at 0.7426 0.7473 0.7500; neighbours 12 O at 2.30–2.92 Å
Zn ×2 at 0.2808 0.2461 0.7499; neighbours 5 O at 2.07–2.16 Å
Fe ×2 at 0.0000 0.2496 0.9980; neighbours 6 O at 1.93–2.00 Å
Ni ×2 at 0.5004 0.2500 0.5004; neighbours 6 O at 1.86–1.95 Å
O ×2 at 0.8794 0.7487 0.2447; neighbours 1 Ni at 1.95 Å, 1 Fe at 2.00 Å, 1 Zn at 2.07 Å, 2 La at 2.78–2.82 Å
O ×2 at 0.2871 0.5271 0.0555; neighbours 1 Ni at 1.89 Å, 1 Fe at 1.97 Å, 1 Zn at 2.16 Å, 2 La at 2.48–2.86 Å
O ×2 at 0.6622 0.5205 0.4457; neighbours 1 Ni at 1.89 Å, 1 Fe at 1.98 Å, 1 Zn at 2.16 Å, 2 La at 2.50–2.81 Å
O ×2 at 0.1872 0.2471 0.2545; neighbours 1 Ni at 1.86 Å, 1 Fe at 1.93 Å, 2 La at 2.30–2.92 Å
O ×2 at 0.6677 0.9840 0.4460; neighbours 1 Ni at 1.89 Å, 1 Fe at 1.97 Å, 1 Zn at 2.16 Å, 2 La at 2.48–2.84 Å
O ×2 at 0.2925 0.9773 0.0555; neighbours 1 Ni at 1.88 Å, 1 Fe at 1.96 Å, 1 Zn at 2.16 Å, 2 La at 2.47–2.89 Å
Volume 104.5 Å³ per formula unit, formation energy −1854 kJ/mol

NiLa3FeS7
Space group P6_3 (No. 173), 24 atoms in the conventional cell
Cell: a = 10.156 Å, c = 5.899 Å
La ×6 at 0.8596 0.2323 0.7487; neighbours 8 S at 2.87–3.37 Å
Fe ×2 at 0.6667 0.3333 0.3317; neighbours 4 S at 2.22–2.26 Å
Ni ×2 at 0.0000 0.0000 0.9768; neighbours 6 S at 2.48–2.52 Å
S ×6 at 0.9142 0.1415 0.2206; neighbours 2 Ni at 2.48–2.52 Å, 4 La at 2.89–3.37 Å
S ×6 at 0.5802 0.0971 0.4723; neighbours 1 Fe at 2.26 Å, 3 La at 2.87–2.99 Å
S ×2 at 0.6667 0.3333 0.9553; neighbours 1 Fe at 2.22 Å, 3 La at 2.90 Å
Volume 263.5 Å³ per formula unit, formation energy −2001 kJ/mol

LaFe12O19
Space group Cmcm (No. 63), 128 atoms in the conventional cell
Cell: a = 5.896 Å, b = 10.132 Å, c = 22.626 Å
La ×4 at 0.5000 0.1509 0.7500; neighbours 12 O at 2.60–3.17 Å
Fe ×8 at 0.5000 0.1664 0.0279; neighbours 4 O at 1.87–1.90 Å
Fe ×8 at 0.5000 0.8315 0.8103; neighbours 6 O at 1.96–2.07 Å
Fe ×16 at 0.2504 0.9172 0.1090; neighbours 6 O at 1.95–2.08 Å
Fe ×4 at 0.5000 0.4987 0.7500; neighbours 5 O at 1.85–2.16 Å
Fe ×8 at 0.5000 0.3315 0.6099; neighbours 6 O at 1.95–2.07 Å
Fe ×4 at 0.0000 0.0000 0.0000; neighbours 6 O at 2.08 Å
O ×8 at 0.2813 0.9175 0.7500; neighbours 3 Fe at 1.85–2.07 Å, 2 La at 2.69–3.17 Å
O ×8 at 0.5000 0.0081 0.8457; neighbours 3 Fe at 1.95 Å, 1 La at 2.60 Å
O ×16 at 0.7602 0.9186 0.9433; neighbours 4 Fe at 1.88–2.08 Å
O ×16 at 0.7328 0.2431 0.6567; neighbours 3 Fe at 1.95 Å, 1 La at 2.69 Å
O ×8 at 0.5000 0.6607 0.5572; neighbours 4 Fe at 1.87–2.08 Å
O ×4 at 0.5000 0.6823 0.7500; neighbours 3 Fe at 1.86–2.04 Å, 2 La at 2.97 Å
O ×8 at 0.5000 0.5007 0.1547; neighbours 4 Fe at 1.98–2.16 Å
O ×8 at 0.5000 0.8339 0.0561; neighbours 4 Fe at 1.90–2.08 Å
Volume 337.9 Å³ per formula unit, formation energy −5755 kJ/mol

LaFeO3
Space group R-3c (No. 167), 30 atoms in the conventional cell
Cell: a = 5.570 Å, c = 13.334 Å
La ×6 at 0.3333 0.6667 0.9167; neighbours 12 O at 2.41–3.16 Å
Fe ×6 at 0.3333 0.6667 0.1667; neighbours 6 O at 1.99 Å
O ×18 at 0.2348 0.3333 0.0833; neighbours 2 Fe at 1.99 Å, 4 La at 2.41–3.16 Å
Volume 59.7 Å³ per formula unit, formation energy −1367 kJ/mol

---

Relaxed crystal structures (±0.03 eV/atom)

### LaFeO3
Space group Pnma (No. 62), 20 atoms in the conventional cell
Cell: a = 6.686 Å, b = 10.899 Å, c = 4.033 Å
La ×4 at 0.5000 0.5000 0.0000; neighbours 8 O at 2.41–2.75 Å
Fe ×4 at 0.8088 0.2500 0.9217; neighbours 4 O at 1.85–1.96 Å
O ×8 at 0.6651 0.9152 0.5215; neighbours 1 Fe at 1.85 Å, 3 La at 2.41–2.55 Å
O ×4 at 0.5152 0.2500 0.9132; neighbours 2 Fe at 1.93–1.96 Å, 2 La at 2.75 Å
Volume 73.5 Å³ per formula unit, formation energy -2.700 eV/atom

---

### La2Fe2O5
Space group Pmm2 (No. 25), 9 atoms in the conventional cell
Cell: a = 3.987 Å, b = 7.324 Å, c = 3.978 Å
La ×1 at 0.5000 0.0000 0.0116; neighbours 8 O at 2.54–2.58 Å
La ×1 at 0.5000 0.5000 0.9041; neighbours 12 O at 2.44–3.26 Å
Fe ×2 at 0.0000 0.2238 0.4980; neighbours 5 O at 1.96–2.03 Å
O ×2 at 0.0000 0.2145 0.0063; neighbours 2 Fe at 1.96–2.02 Å, 4 La at 2.54–2.92 Å
O ×1 at 0.0000 0.5000 0.5525; neighbours 2 Fe at 2.03 Å, 4 La at 2.44–3.26 Å
O ×2 at 0.5000 0.2213 0.5161; neighbours 2 Fe at 1.99 Å, 4 La at 2.55–3.18 Å
Volume 116.2 Å³ per formula unit, formation energy -2.598 eV/atom

---

### La3Fe5O12
Space group Ia-3d (No. 230), 160 atoms in the conventional cell
Cell: a = 12.702 Å
La ×24 at 0.6250 0.5000 0.7500; neighbours 8 O at 2.45–2.57 Å
Fe ×24 at 0.3750 0.0000 0.2500; neighbours 4 O at 1.88 Å
Fe ×16 at 0.5000 0.5000 0.5000; neighbours 6 O at 2.03 Å
O ×96 at 0.6015 0.6985 0.7807; neighbours 2 Fe at 1.88–2.03 Å, 2 La at 2.45–2.57 Å
Volume 256.2 Å³ per formula unit, formation energy -2.538 eV/atom

---

### La2Fe2O5
Space group Cc (No. 9), 36 atoms in the conventional cell
Cell: a = 16.620 Å, b = 5.761 Å, c = 5.465 Å, β = 107.42 °
La ×4 at 0.1375 0.7399 0.3553; neighbours 8 O at 2.37–3.16 Å
La ×4 at 0.8634 0.2606 0.6303; neighbours 8 O at 2.37–3.15 Å
Fe ×4 at 0.2498 0.7498 0.9892; neighbours 6 O at 1.99–2.26 Å
Fe ×4 at 0.9995 0.7832 0.7718; neighbours 4 O at 1.91–2.11 Å
O ×4 at 0.9992 0.8759 0.1457; neighbours 2 Fe at 2.08–2.11 Å, 2 La at 2.37 Å
O ×4 at 0.7692 0.9594 0.7915; neighbours 2 Fe at 1.99–2.07 Å, 4 La at 2.40–3.16 Å
O ×4 at 0.2302 0.9645 0.6927; neighbours 2 Fe at 1.99–2.07 Å, 4 La at 2.40–3.15 Å
O ×4 at 0.1124 0.6684 0.8609; neighbours 2 Fe at 1.91–2.23 Å, 3 La at 2.39–2.94 Å
O ×4 at 0.8890 0.3311 0.0985; neighbours 2 Fe at 1.91–2.26 Å, 3 La at 2.41–3.09 Å
Volume 124.8 Å³ per formula unit, formation energy -2.649 eV/atom

---

Crystal structures of LaFe12O19 (±5 kcal/mol)

1) P6_3/mmc, 337.7 Å³ per formula unit, energy above the lowest 0.2 kcal/mol
   La: 12 O at 2.65–2.94 Å
   Fe: 4 to 6 O at 1.85–2.16 Å
   O: 3 to 4 Fe at 1.85–2.16 Å, 0 to 2 La at 2.65–2.94 Å

2) Cmcm, 337.9 Å³ per formula unit, energy above the lowest 0.0 kcal/mol
   La: 12 O at 2.60–3.17 Å
   Fe: 4 to 6 O at 1.85–2.16 Å
   O: 3 to 4 Fe at 1.85–2.16 Å, 0 to 2 La at 2.60–3.17 Å

---

Crystal structures of LaH6N3S3O9 (±7 meV/atom)

1) P1, 239.0 Å³ per formula unit, energy above the lowest 2 meV/atom; a = 5.832 Å, b = 9.639 Å, c = 9.763 Å, α = 119.3 °, β = 90.2 °, γ = 92.3 °
   La: 9 O at 2.48–2.62 Å
   H: 1 N at 1.02 Å
   S: 3 O at 1.45–1.46 Å, 1 N at 1.63 Å
   N: 2 H at 1.02 Å, 1 S at 1.63 Å
   O: 1 S at 1.45–1.46 Å, 1 La at 2.48–2.62 Å
2) P6_3, 239.8 Å³ per formula unit, energy above the lowest 0 meV/atom; a = 9.714 Å, c = 5.869 Å
   La: 9 O at 2.48–2.59 Å
   H: 1 N at 1.02 Å
   S: 3 O at 1.45 Å, 1 N at 1.64 Å
   N: 2 H at 1.02 Å, 1 S at 1.64 Å
   O: 1 S at 1.45 Å, 1 La at 2.48–2.59 Å